# Bond lengths by coordination number (computed, from a machine-learned potential)

bond	neighbours	average length, median (Å)	average length, middle 80% (Å)	crystals	example
P–F	3	1.59	1.57–1.74	4	H2SbPF10
As–F	3	1.73	1.72–1.79	20	Rb3AsF6
Sb–F	3	1.95	1.94–2.00	34	Sb2F7

---

| bond | neighbours | average length, median (Å) | average length, middle 80% (Å) | crystals | example |
| --- | --- | --- | --- | --- | --- |
| As(III)–F | 6 | 2.03 | 2.01–2.04 | 23 | RbK2AsF6 |
| Sb(III)–F | 6 | 2.17 | 2.15–2.19 | 18 | K2NaSbF6 |
| Bi(III)–F | 6 | 2.23 | 2.22–2.26 | 22 | Na3BiF6 |